LPd3, L = La, Nd, Pm, Gd, Ho, Tm and Yb, space group Pm-3m (No. 221) (calculated, machine-learned potential, ±0.05 eV per atom)

compound,a (Å),volume per formula unit (Å³),L–Pd distance (Å),formation energy (eV per formula unit)
LaPd3,4.165,72.2,2.94,-3.24
NdPd3,4.112,69.5,2.91,-3.48
PmPd3,4.100,68.9,2.90,-3.53
GdPd3,4.077,67.8,2.88,-3.58
HoPd3,4.046,66.3,2.86,-3.79
TmPd3,4.031,65.5,2.85,-3.81
YbPd3,4.025,65.2,2.85,-3.11

---

Pt2CuM, M = Al, Ga and In, space group P4/mmm (No. 123) (±5 kJ/mol per atom)

- Pt2CuAl: a 3.954 Å, c 3.469 Å, M–Pt distance 2.63 Å, energy of formation -271 kJ/mol
- Pt2CuGa: a 3.954 Å, c 3.515 Å, M–Pt distance 2.65 Å, energy of formation -202 kJ/mol
- Pt2CuIn: a 4.007 Å, c 3.741 Å, M–Pt distance 2.74 Å, energy of formation -168 kJ/mol